# Polymorphs of NbNiIn (computed, ±7 meV/atom)

A) F-43m, 59.2 Å³ per formula unit, energy above the lowest 808 meV/atom; a = 6.188 Å
   Nb (0.250, 0.750, 0.750): 4 In at 2.68 Å, 4 Ni at 2.68 Å
   In (0.000, 0.000, 0.000): 4 Nb at 2.68 Å, 6 Ni at 3.09 Å
   Ni (0.500, 0.500, 0.500): 4 Nb at 2.68 Å, 6 In at 3.09 Å
B) I4mm, 48.2 Å³ per formula unit, energy above the lowest 0 meV/atom; a = 2.964 Å, c = 10.969 Å
   Nb (0.500, 0.500, 0.983): 4 Ni at 2.64 Å, 4 Nb at 2.96 Å, 5 In at 3.02–3.31 Å
   In (0.000, 0.000, 0.181): 4 Ni at 2.70 Å, 4 In at 2.96 Å, 5 Nb at 3.02–3.31 Å
   Ni (0.500, 0.500, 0.336): 4 Nb at 2.64 Å, 4 In at 2.70 Å, 4 Ni at 2.96 Å